## Relaxed crystal structure (computed, ±0.7 kcal/mol per atom)

Ag2N2SO2
Space group P2_1/c (No. 14), 28 atoms in the conventional cell
Cell: a = 6.574 Å, b = 5.367 Å, c = 11.968 Å, β = 95.79 °
Ag ×4 at 0.8699 0.5327 0.6739; neighbours 3 N at 2.04–2.09 Å, 1 O at 2.16 Å
Ag ×4 at 0.7149 0.1888 0.9088; neighbours 2 N at 2.12–2.21 Å, 1 O at 2.44 Å
S ×4 at 0.7088 0.0737 0.6492; neighbours 2 O at 1.45–1.49 Å, 2 N at 1.57–1.61 Å
N ×4 at 0.6601 0.3201 0.5802; neighbours 1 S at 1.57 Å, 2 Ag at 2.04–2.12 Å
N ×4 at 0.8603 0.1913 0.7498; neighbours 1 S at 1.61 Å, 3 Ag at 2.05–2.21 Å
O ×4 at 0.8151 0.8818 0.5862; neighbours 1 S at 1.49 Å, 1 Ag at 2.16 Å
O ×4 at 0.4679 0.4655 0.8062; neighbours 1 S at 1.45 Å, 1 Ag at 2.44 Å
Volume 105.0 Å³ per formula unit, formation energy 22 kcal/mol

## Relaxed crystal structures (±0.05 eV/atom)

### Ag9Si2NO11
Space group P1 (No. 1), 23 atoms in the conventional cell
Cell: a = 5.788 Å, b = 6.700 Å, c = 8.634 Å, α = 105.45 °, β = 98.04 °, γ = 96.42 °
Si ×1 at 0.2758 0.6766 0.8198; neighbours 4 O at 1.63 Å
Si ×1 at 0.7389 0.3204 0.1815; neighbours 4 O at 1.63–1.65 Å
Ag ×1 at 0.2552 0.5186 0.1419; neighbours 4 O at 2.24–2.71 Å
Ag ×1 at 0.7515 0.4617 0.8428; neighbours 3 O at 2.25–2.31 Å
Ag ×1 at 0.0089 0.7066 0.4801; neighbours 3 O at 2.14–2.64 Å
Ag ×1 at 0.0188 0.2920 0.5196; neighbours 4 O at 2.14–2.70 Å
Ag ×1 at 0.5097 0.5085 0.4988; neighbours 3 O at 2.10–2.72 Å
Ag ×1 at 0.2868 0.1807 0.8615; neighbours 4 O at 2.29–2.55 Å
Ag ×1 at 0.7159 0.8075 0.1512; neighbours 3 O at 2.26–2.41 Å
Ag ×1 at 0.1770 0.0298 0.1506; neighbours 4 O at 2.16–2.69 Å
Ag ×1 at 0.8325 0.9624 0.8560; neighbours 4 O at 2.17–2.64 Å
N ×1 at 0.5209 0.0090 0.5094; neighbours 3 O at 1.25 Å
O ×1 at 0.8935 0.1701 0.2618; neighbours 1 Si at 1.64 Å, 3 Ag at 2.14–2.41 Å
O ×1 at 0.1173 0.8233 0.7388; neighbours 1 Si at 1.64 Å, 3 Ag at 2.14–2.38 Å
O ×1 at 0.4942 0.3349 0.2553; neighbours 1 Si at 1.63 Å, 3 Ag at 2.10–2.47 Å
O ×1 at 0.5207 0.6661 0.7457; neighbours 1 Si at 1.64 Å, 3 Ag at 2.10–2.41 Å
O ×1 at 0.3412 0.7790 0.0173; neighbours 1 Si at 1.63 Å, 3 Ag at 2.16–2.33 Å
O ×1 at 0.6736 0.2212 0.9841; neighbours 1 Si at 1.63 Å, 3 Ag at 2.17–2.31 Å
O ×1 at 0.1245 0.4404 0.7789; neighbours 1 Si at 1.64 Å, 3 Ag at 2.16–2.31 Å
O ×1 at 0.8946 0.5556 0.2243; neighbours 1 Si at 1.65 Å, 3 Ag at 2.14–2.32 Å
O ×1 at 0.7309 0.9921 0.5556; neighbours 1 N at 1.25 Å, 3 Ag at 2.58–2.64 Å
O ×1 at 0.4027 0.8837 0.3811; neighbours 1 N at 1.25 Å, 2 Ag at 2.69–2.71 Å
O ×1 at 0.4299 0.1527 0.5917; neighbours 1 N at 1.25 Å, 3 Ag at 2.55–2.72 Å
Volume 315.6 Å³ per formula unit, formation energy -0.961 eV/atom

---

### Ag4N2TeO6
Space group P1 (No. 1), 52 atoms in the conventional cell
Cell: a = 8.320 Å, b = 8.483 Å, c = 11.837 Å, α = 88.34 °, β = 89.15 °, γ = 88.95 °
Ag ×1 at 0.7113 0.2048 0.5266; neighbours 1 O at 2.48 Å, 2 Te at 2.69–2.72 Å
Ag ×1 at 0.7788 0.2473 0.2712; neighbours 3 O at 2.31–2.51 Å, 1 Te at 2.72 Å
Ag ×1 at 0.9240 0.9442 0.2081; neighbours 1 O at 2.39 Å, 2 Te at 2.71–2.76 Å
Ag ×1 at 0.3237 0.3252 0.0708; neighbours 3 O at 2.45–2.75 Å, 2 Te at 2.72–2.74 Å
Ag ×1 at 0.2207 0.8149 0.9329; neighbours 1 O at 2.42 Å, 2 Te at 2.68–2.74 Å
Ag ×1 at 0.4305 0.0941 0.2607; neighbours 2 O at 2.45–2.70 Å, 2 Te at 2.75–2.78 Å
Ag ×1 at 0.2440 0.8157 0.2718; neighbours 3 O at 2.34–2.49 Å, 1 Te at 2.70 Å
Ag ×1 at 0.0217 0.4040 0.9634; neighbours 3 O at 2.30–2.64 Å, 1 Te at 2.73 Å
Ag ×1 at 0.9951 0.0684 0.4220; neighbours 2 O at 2.24–2.52 Å, 1 Te at 2.74 Å
Ag ×1 at 0.1641 0.2727 0.7682; neighbours 3 O at 2.37–2.69 Å, 1 Te at 2.82 Å
Ag ×1 at 0.8232 0.6872 0.4360; neighbours 2 O at 2.45–2.64 Å, 2 Te at 2.71–2.74 Å
Ag ×1 at 0.6907 0.7609 0.6577; neighbours 2 O at 2.24–2.45 Å, 1 Te at 2.71 Å
Ag ×1 at 0.5100 0.5558 0.5359; neighbours 4 O at 2.36–2.71 Å, 1 Te at 2.80 Å
Ag ×1 at 0.5742 0.4448 0.7648; neighbours 1 O at 2.53 Å, 2 Te at 2.69 Å
Ag ×1 at 0.0517 0.5858 0.7478; neighbours 2 O at 2.43–2.53 Å, 2 Te at 2.73 Å
Ag ×1 at 0.4811 0.8672 0.0825; neighbours 1 O at 2.22 Å, 1 Te at 2.70 Å
Te ×1 at 0.3073 0.5187 0.8844; neighbours 6 Ag at 2.68–2.82 Å
Te ×1 at 0.2010 0.0298 0.1013; neighbours 6 Ag at 2.70–2.78 Å
Te ×1 at 0.6919 0.9715 0.3753; neighbours 6 Ag at 2.71–2.76 Å
Te ×1 at 0.8179 0.4725 0.6132; neighbours 6 Ag at 2.69–2.80 Å
N ×1 at 0.0362 0.4863 0.2984; neighbours 3 O at 1.23–1.27 Å
N ×1 at 0.2817 0.2698 0.4700; neighbours 3 O at 1.23–1.28 Å
N ×1 at 0.4659 0.0367 0.7006; neighbours 3 O at 1.23–1.27 Å
N ×1 at 0.9787 0.9834 0.7600; neighbours 3 O at 1.23–1.27 Å
N ×1 at 0.7956 0.6889 0.0426; neighbours 3 O at 1.23–1.29 Å
N ×1 at 0.7287 0.2315 0.9877; neighbours 3 O at 1.23–1.28 Å
N ×1 at 0.4898 0.5216 0.2333; neighbours 3 O at 1.23–1.27 Å
N ×1 at 0.2267 0.7596 0.5334; neighbours 3 O at 1.24–1.26 Å
O ×1 at 0.1812 0.3308 0.5324; neighbours 1 N at 1.23 Å
O ×1 at 0.1030 0.5934 0.3504; neighbours 1 N at 1.25 Å, 2 Ag at 2.40–2.64 Å
O ×1 at 0.0714 0.0246 0.8372; neighbours 1 N at 1.27 Å, 2 Ag at 2.37–2.42 Å
O ×1 at 0.0962 0.8319 0.5346; neighbours 1 N at 1.24 Å, 1 Ag at 2.52 Å
O ×1 at 0.7441 0.8185 0.0856; neighbours 1 N at 1.29 Å, 2 Ag at 2.22–2.39 Å
O ×1 at 0.9137 0.8512 0.7702; neighbours 1 N at 1.26 Å, 2 Ag at 2.45–2.53 Å
O ×1 at 0.7014 0.6057 0.9938; neighbours 1 N at 1.23 Å
O ×1 at 0.8344 0.2558 0.0621; neighbours 1 N at 1.28 Å, 2 Ag at 2.30–2.51 Å
O ×1 at 0.5564 0.5894 0.3097; neighbours 1 N at 1.23 Å, 1 Ag at 2.71 Å
O ×1 at 0.2538 0.1385 0.4248; neighbours 1 N at 1.28 Å, 2 Ag at 2.24–2.45 Å
O ×1 at 0.9408 0.6548 0.0533; neighbours 1 N at 1.24 Å, 1 Ag at 2.48 Å
O ×1 at 0.9553 0.0740 0.6782; neighbours 1 N at 1.23 Å, 1 Ag at 2.69 Å
O ×1 at 0.3834 0.9257 0.7339; neighbours 1 N at 1.23 Å
O ×1 at 0.6024 0.1655 0.0148; neighbours 1 N at 1.23 Å, 1 Ag at 2.75 Å
O ×1 at 0.7590 0.2762 0.8882; neighbours 1 N at 1.25 Å, 2 Ag at 2.53–2.64 Å
O ×1 at 0.1118 0.3730 0.2605; neighbours 1 N at 1.23 Å
O ×1 at 0.5357 0.3851 0.2038; neighbours 1 N at 1.27 Å, 3 Ag at 2.45–2.70 Å
O ×1 at 0.3323 0.7847 0.4578; neighbours 1 N at 1.26 Å, 2 Ag at 2.34–2.58 Å
O ×1 at 0.8842 0.4959 0.2891; neighbours 1 N at 1.27 Å, 2 Ag at 2.31–2.45 Å
O ×1 at 0.6129 0.0137 0.6732; neighbours 1 N at 1.27 Å, 2 Ag at 2.24–2.48 Å
O ×1 at 0.3754 0.5856 0.1801; neighbours 1 N at 1.26 Å, 2 Ag at 2.49–2.64 Å
O ×1 at 0.4119 0.1753 0.6904; neighbours 1 N at 1.25 Å, 1 Ag at 2.39 Å
O ×1 at 0.2581 0.6571 0.6086; neighbours 1 N at 1.25 Å, 2 Ag at 2.41–2.43 Å
O ×1 at 0.4144 0.3310 0.4465; neighbours 1 N at 1.25 Å, 1 Ag at 2.36 Å
Volume 208.7 Å³ per formula unit, formation energy -0.229 eV/atom

---

### AgRu2N3
Space group P3_121 (No. 152), 18 atoms in the conventional cell
Cell: a = 2.976 Å, c = 28.152 Å
Ag ×3 at 0.0000 0.4501 0.6667; neighbours 2 N at 2.11 Å
Ru ×6 at 0.2094 0.8821 0.1096; neighbours 5 N at 1.85–2.70 Å
N ×3 at 0.0000 0.0308 0.1667; neighbours 4 Ru at 1.85–2.70 Å
N ×6 at 0.4461 0.9928 0.4084; neighbours 3 Ru at 1.97–1.99 Å, 1 Ag at 2.11 Å
Volume 72.0 Å³ per formula unit, formation energy 0.726 eV/atom